# Crystal structure (calculated, ±3 kJ/mol per atom)

### NaEuAsS4
Space group Ama2 (No. 40), 28 atoms in the conventional cell
Cell: a = 9.997 Å, b = 9.942 Å, c = 6.737 Å
Na ×4 at 0.7500 0.3122 0.9086
Eu ×4 at 0.5000 0.5000 0.4618
As ×4 at 0.2500 0.2835 0.9345
S ×8 at 0.4293 0.2864 0.1148
S ×4 at 0.2500 0.4352 0.7029
S ×4 at 0.7500 0.4085 0.2797
Volume 167.4 Å³ per formula unit, formation energy -781 kJ/mol